Lowest-energy products of mixtures of solids, 0 K (calculated)

Lu2Se3 + 3 Ce2Se3 → 2 Ce3LuSe6   -0.44 ± 0.6 eV
PdSe + Bi2Se3: no products of lower energy found
PbS + Ca → Pb + CaS   -3.94 ± 0.1 eV
GaCl3 + FeCl3: no products of lower energy found
PdSe2 + Ga2Se3: no products of lower energy found
6 HCl + 2 Nd → 3 H2 + 2 NdCl3   -14.07 ± 0.7 eV
SnI2 + NiI2: no products of lower energy found
2 USe3 + Ir → IrSe2 + 2 USe2   -0.51 ± 0.3 eV
ReCl4 + NdCl3: no products of lower energy found
RhBr3 + RbBr: no products of lower energy found

* * *

FeF2 + Ru: no products of lower energy found
GaF3 + CF4: no products of lower energy found
Sc2S3 + 2 Nd = Sc + 2 NdS + ScS   -60 ± 6 kcal/mol
ZnS + PtS2: no products of lower energy found
Dy2Se3 + Pu = 2 DySe + PuSe   -27 ± 5 kcal/mol
2 CuSe + Ti = 2 Cu + TiSe2   -65 ± 4 kcal/mol